## Crystal structures (calculated, from a machine-learned potential, ±3 kJ/mol per atom)

### CsSnF3
Space group P2_1/c (No. 14), 20 atoms in the conventional cell
Cell: a = 4.457 Å, b = 6.652 Å, c = 15.120 Å, β = 107.09 °
Cs ×4 at 0.8930 0.4637 0.6445; neighbours 10 F at 2.96–3.66 Å
Sn ×4 at 0.3618 0.5384 0.1133; neighbours 4 F at 2.03–2.30 Å
F ×4 at 0.4857 0.7027 0.2319; neighbours 1 Sn at 2.03 Å, 4 Cs at 3.06–3.41 Å
F ×4 at 0.8900 0.5856 0.1340; neighbours 2 Sn at 2.24–2.30 Å, 3 Cs at 3.00–3.66 Å
F ×4 at 0.2972 0.8070 0.0473; neighbours 1 Sn at 2.03 Å, 3 Cs at 2.96–3.05 Å
Volume 107.1 Å³ per formula unit, formation energy -1295 kJ/mol

### CsSrF3
Space group Pm-3m (No. 221), 5 atoms in the conventional cell
Cell: a = 4.736 Å
Cs ×1 at 0.0000 0.0000 0.0000; neighbours 12 F at 3.35 Å
Sr ×1 at 0.5000 0.5000 0.5000; neighbours 6 F at 2.37 Å
F ×3 at 0.0000 0.5000 0.5000; neighbours 2 Sr at 2.37 Å, 4 Cs at 3.35 Å
Volume 106.2 Å³ per formula unit, formation energy -1777 kJ/mol

### Cs2TlTaF6
Space group C2/m (No. 12), 20 atoms in the conventional cell
Cell: a = 11.485 Å, b = 6.355 Å, c = 6.960 Å, β = 126.19 °
Cs ×4 at 0.7536 0.5000 0.2537; neighbours 11 F at 3.00–3.63 Å
Ta ×2 at 0.0000 0.0000 0.5000; neighbours 6 F at 2.05–2.09 Å
Tl ×2 at 0.5000 0.0000 0.0000; neighbours 6 F at 2.69 Å
F ×8 at 0.5392 0.2946 0.7662; neighbours 1 Ta at 2.09 Å, 1 Tl at 2.69 Å, 4 Cs at 3.07–3.63 Å
F ×4 at 0.2156 0.0000 0.6449; neighbours 1 Ta at 2.05 Å, 1 Tl at 2.69 Å, 3 Cs at 3.00–3.23 Å
Volume 205.0 Å³ per formula unit, formation energy -2566 kJ/mol